# Lowest-energy products of mixtures of solids, 0 K (computed)

3 EuO + 11 Cd -> EuCd11 + Eu2O3   -60 ± 30 kJ/mol
ErCl3 + Rh: no products of lower energy found
2 PrCl3 + 3 Tm -> 2 Pr + 3 TmCl2   -94 ± 20 kJ/mol
NbBr5 + CrBr3: no products of lower energy found
YbCl3 + TaCl5: no products of lower energy found
BeBr2 + LaBr3: no products of lower energy found

---

3 Eu2O3 + Re2O7 = 2 Eu3ReO8   -209 ± 40 kJ/mol
KCl + Eu: no products of lower energy found
SnBr2 + LuBr3: no products of lower energy found
2 PaCl5 + Pb = 2 PaCl4 + PbCl2   -124 ± 20 kJ/mol
LaI3 + In: no products of lower energy found
Si3N4 + Ga: no products of lower energy found
Li2Se + EuSe: no products of lower energy found
Li2Se + BeSe: no products of lower energy found
SbF3 + FeF2: no products of lower energy found
3 PbCl4 + 4 Ga = Pb + 4 GaCl2 + 2 PbCl2   -1122 ± 40 kJ/mol

---

# Reaction energies between solids at 0 K

EuO + Dy2O3 = EuDy2O4
Formation energies (eV): EuO -6.18; Dy2O3 -19.39; EuDy2O4 -25.60.
ΔE = 1×(-25.60) − 1×(-6.18) − 1×(-19.39) = -0.03 ± 0.12 eV

CoCl2 + 2 BaCl2 = Ba2CoCl6
Formation energies (eV): CoCl2 -3.25; BaCl2 -8.97; Ba2CoCl6 -21.15.
ΔE = 1×(-21.15) − 1×(-3.25) − 2×(-8.97) = 0.04 ± 0.07 eV

3 WO3 + 2 Nd2O3 = Nd4W3O15
Formation energies (eV): WO3 -8.82; Nd2O3 -18.72; Nd4W3O15 -67.01.
ΔE = 1×(-67.01) − 3×(-8.82) − 2×(-18.72) = -3.11 ± 0.4 eV

MoO3 + 2 TeO2 = MoTe2O7
Formation energies (eV): MoO3 -7.80; TeO2 -3.37; MoTe2O7 -14.65.
ΔE = 1×(-14.65) − 1×(-7.80) − 2×(-3.37) = -0.11 ± 0.3 eV

Nb2O5 + 3 Dy2O3 = 2 Dy3NbO7
Formation energies (eV): Nb2O5 -19.887; Dy2O3 -19.395; Dy3NbO7 -39.566.
ΔE = 2×(-39.566) − 1×(-19.887) − 3×(-19.395) ≈ -1.06 ± 0.4 eV

2 SnS2 + 3 Rb2S = Rb6Sn2S7
Formation energies (eV): SnS2 -1.545; Rb2S -3.636; Rb6Sn2S7 -18.034.
ΔE = 1×(-18.034) − 2×(-1.545) − 3×(-3.636) ≈ -4.04 ± 0.3 eV

FeBr3 + LiBr = LiFeBr4
Formation energies (eV): FeBr3 -2.623; LiBr -3.573; LiFeBr4 -6.156.
ΔE = 1×(-6.156) − 1×(-2.623) − 1×(-3.573) ≈ 0.04 ± 0.04 eV

3 SrO + Tl2O3 = Tl2Sr3O6
Formation energies (eV): SrO -6.15; Tl2O3 -4.24; Tl2Sr3O6 -23.26.
ΔE = 1×(-23.26) − 3×(-6.15) − 1×(-4.24) = -0.57 ± 0.18 eV